# Relaxed crystal structures (computed, ±3 kJ/mol per atom)

### Na2La8SiS11O48
Space group P1 (No. 1), 210 atoms in the conventional cell
Cell: a = 9.121 Å, b = 14.736 Å, c = 23.373 Å, α = 90.69 °, β = 90.48 °, γ = 90.32 °
Na: neighbours 5 to 7 O at 2.18–3.03 Å
La: neighbours 7 to 9 O at 2.22–3.25 Å
Si: neighbours 4 O at 1.61–1.67 Å
S: neighbours 4 O at 1.44–1.51 Å
O: neighbours 0 to 1 S at 1.44–1.51 Å, 1 to 3 La at 2.22–3.25 Å, 0 to 1 Na at 2.18–3.03 Å, 0 to 1 Si at 1.61–1.67 Å
Volume 1047.1 Å³ per formula unit, formation energy -16651 kJ/mol

---

### Na6La4Si3S3O24
Space group P1 (No. 1), 120 atoms in the conventional cell
Cell: a = 9.180 Å, b = 9.295 Å, c = 22.942 Å, α = 88.10 °, β = 88.33 °, γ = 61.35 °
Na: neighbours 5 to 7 O at 2.13–3.03 Å
La: neighbours 6 to 9 O at 2.25–3.10 Å
Si: neighbours 4 O at 1.60–1.67 Å
S: neighbours 4 O at 1.45–1.51 Å
O: neighbours 0 to 1 Si at 1.60–1.67 Å, 0 to 4 Na at 2.13–3.03 Å, 1 to 2 La at 2.25–3.10 Å, 0 to 1 S at 1.45–1.51 Å
Volume 572.3 Å³ per formula unit, formation energy -10500 kJ/mol

---

### Na4La2Si2SO12
Space group Cc (No. 9), 84 atoms in the conventional cell
Cell: a = 16.138 Å, b = 9.177 Å, c = 9.545 Å, β = 124.50 °
Na ×4 at 0.8350 0.1139 0.7588
Na ×4 at 0.9588 0.5935 0.6647
Na ×4 at 0.7025 0.5694 0.8423
Na ×4 at 0.7420 0.7731 0.5324
La ×4 at 0.5787 0.7297 0.0403
La ×4 at 0.9271 0.7754 0.9750
Si ×4 at 0.9913 0.9422 0.7145
Si ×4 at 0.8405 0.4276 0.7373
S ×4 at 0.6689 0.9296 0.7941
O ×4 at 0.1743 0.4063 0.9517
O ×4 at 0.0337 0.1084 0.7881
O ×4 at 0.9210 0.3422 0.9111
O ×4 at 0.3535 0.1335 0.0891
O ×4 at 0.4639 0.5366 0.0216
O ×4 at 0.5639 0.0862 0.1456
O ×4 at 0.7274 0.6019 0.1869
O ×4 at 0.5770 0.6851 0.2996
O ×4 at 0.7027 0.9217 0.2924
O ×4 at 0.7322 0.8222 0.7808
O ×4 at 0.8954 0.8995 0.7171
O ×4 at 0.8600 0.6026 0.7566
Volume 291.3 Å³ per formula unit, formation energy -5661 kJ/mol

---

### Na14La8Si7S5O48
Space group P1 (No. 1), 246 atoms in the conventional cell
Cell: a = 9.361 Å, b = 16.177 Å, c = 22.255 Å, α = 89.73 °, β = 89.64 °, γ = 89.78 °
Na: neighbours 5 to 8 O at 2.19–3.04 Å
La: neighbours 7 to 9 O at 2.22–3.02 Å
Si: neighbours 4 O at 1.61–1.67 Å
S: neighbours 4 O at 1.44–1.50 Å
O: neighbours 0 to 1 Si at 1.61–1.67 Å, 0 to 4 Na at 2.19–3.04 Å, 1 to 2 La at 2.22–3.02 Å, 0 to 1 S at 1.44–1.50 Å
Volume 1123.3 Å³ per formula unit, formation energy -21936 kJ/mol

---

### Na6La8Si3S9O48
Space group P1 (No. 1), 222 atoms in the conventional cell
Cell: a = 9.177 Å, b = 15.813 Å, c = 23.035 Å, α = 91.38 °, β = 90.59 °, γ = 90.81 °
Na: neighbours 5 to 8 O at 2.16–3.03 Å
La: neighbours 6 to 9 O at 2.16–3.07 Å, 0 to 1 Si at 3.01 Å
Si: neighbours 4 O at 1.59–1.67 Å, 0 to 1 La at 3.01 Å
S: neighbours 4 O at 1.44–1.50 Å
O: neighbours 0 to 1 Si at 1.59–1.67 Å, 0 to 2 Na at 2.16–3.03 Å, 1 to 2 La at 2.16–3.07 Å, 0 to 1 S at 1.44–1.50 Å
Volume 1113.8 Å³ per formula unit, formation energy -18522 kJ/mol

---

### Na10La4Sn4Si7S5O48
Space group P1 (No. 1), 234 atoms in the conventional cell
Cell: a = 9.090 Å, b = 15.876 Å, c = 22.536 Å, α = 84.27 °, β = 89.70 °, γ = 89.25 °
Na: neighbours 4 to 8 O at 2.20–3.04 Å
La: neighbours 6 to 9 O at 2.19–3.22 Å
Si: neighbours 4 O at 1.58–1.69 Å
Sn: neighbours 5 to 6 O at 1.88–2.40 Å
S: neighbours 4 O at 1.43–1.53 Å
O: neighbours 0 to 1 S at 1.43–1.53 Å, 0 to 3 Na at 2.20–3.04 Å, 0 to 2 La at 2.19–3.22 Å, 0 to 1 Si at 1.58–1.69 Å, 0 to 1 Sn at 1.88–2.40 Å
Volume 1078.6 Å³ per formula unit, formation energy -18506 kJ/mol

---

# Relaxed crystal structures (±0.7 kcal/mol per atom)

Na3LaSn3Si3S3O24
Space group P1 (No. 1), 111 atoms in the conventional cell
Cell: a = 8.660 Å, b = 8.825 Å, c = 22.371 Å, α = 88.62 °, β = 87.78 °, γ = 61.24 °
Na: neighbours 5 to 7 O at 2.19–3.04 Å
La: neighbours 7 to 8 O at 2.26–3.29 Å
Si: neighbours 4 O at 1.59–1.67 Å
Sn: neighbours 5 to 6 O at 1.90–2.35 Å
S: neighbours 4 O at 1.43–1.50 Å
O: neighbours 0 to 1 S at 1.43–1.50 Å, 0 to 1 La at 2.26–3.29 Å, 0 to 2 Na at 2.19–3.04 Å, 0 to 1 Si at 1.59–1.67 Å, 0 to 1 Sn at 1.90–2.35 Å
Volume 499.2 Å³ per formula unit, formation energy -1920 kcal/mol

Na5La3SnSi3S3O24
Space group P1 (No. 1), 117 atoms in the conventional cell
Cell: a = 8.836 Å, b = 8.967 Å, c = 22.879 Å, α = 90.23 °, β = 90.89 °, γ = 117.86 °
Na: neighbours 6 to 7 O at 2.13–3.03 Å
La: neighbours 7 to 10 O at 2.23–3.31 Å
Si: neighbours 4 O at 1.59–1.71 Å
Sn: neighbours 6 O at 1.92–2.27 Å
S: neighbours 4 O at 1.44–1.51 Å
O: neighbours 0 to 1 S at 1.44–1.51 Å, 0 to 2 La at 2.23–3.31 Å, 0 to 3 Na at 2.13–3.03 Å, 0 to 1 Si at 1.59–1.71 Å, 0 to 1 Sn at 1.92–2.27 Å
Volume 534.1 Å³ per formula unit, formation energy -2317 kcal/mol

NaLaSnSiS2O12
Space group Cc (No. 9), 216 atoms in the conventional cell
Cell: a = 15.554 Å, b = 8.953 Å, c = 23.435 Å, β = 90.89 °
Na ×4 at 0.0350 0.8107 0.4855; neighbours 6 O at 2.28–2.71 Å
Na ×4 at 0.1800 0.3031 0.8248; neighbours 5 O at 2.23–2.46 Å
Na ×4 at 0.4218 0.1273 0.1553; neighbours 5 O at 2.27–2.44 Å
La ×4 at 0.4971 0.4928 0.6331; neighbours 6 O at 2.22–2.50 Å
La ×4 at 0.1595 0.5113 0.9667; neighbours 6 O at 2.17–2.48 Å
La ×4 at 0.3360 0.9903 0.2999; neighbours 6 O at 2.24–2.51 Å
Si ×4 at 0.0227 0.7215 0.2499; neighbours 4 O at 1.59–1.65 Å
Si ×4 at 0.0103 0.5989 0.5803; neighbours 4 O at 1.59–1.65 Å
Si ×4 at 0.1813 0.0990 0.9170; neighbours 4 O at 1.59–1.64 Å
Sn ×4 at 0.0040 0.9930 0.3496; neighbours 6 O at 1.94–2.14 Å
Sn ×4 at 0.1571 0.4931 0.6829; neighbours 6 O at 1.94–2.15 Å
Sn ×4 at 0.3298 0.0076 0.0159; neighbours 6 O at 1.91–2.16 Å
S ×4 at 0.3487 0.5858 0.2509; neighbours 4 O at 1.45–1.49 Å
S ×4 at 0.1253 0.1847 0.2525; neighbours 4 O at 1.44–1.50 Å
S ×4 at 0.1943 0.2167 0.5877; neighbours 4 O at 1.44–1.50 Å
S ×4 at 0.2809 0.6720 0.5874; neighbours 4 O at 1.44–1.49 Å
S ×4 at 0.3593 0.7317 0.9192; neighbours 4 O at 1.44–1.50 Å
S ×4 at 0.4540 0.1901 0.9175; neighbours 4 O at 1.45–1.50 Å
O ×4 at 0.0417 0.8157 0.3088; neighbours 1 Si at 1.64 Å, 1 Sn at 1.95 Å, 1 Na at 2.42 Å
O ×4 at 0.3933 0.4946 0.2957; neighbours 1 S at 1.49 Å, 1 Sn at 2.12 Å
O ×4 at 0.0652 0.1567 0.3006; neighbours 1 S at 1.50 Å, 1 Sn at 2.10 Å
O ×4 at 0.4985 0.6783 0.6959; neighbours 1 Si at 1.59 Å, 1 La at 2.22 Å, 1 Na at 2.31 Å
O ×4 at 0.0949 0.8856 0.7006; neighbours 1 S at 1.44 Å, 1 La at 2.38 Å
O ×4 at 0.4066 0.3717 0.7059; neighbours 1 S at 1.45 Å, 1 La at 2.48 Å
O ×4 at 0.2151 0.3229 0.6356; neighbours 1 S at 1.50 Å, 1 Sn at 2.10 Å
O ×4 at 0.0508 0.5208 0.6382; neighbours 1 Si at 1.64 Å, 1 Sn at 1.96 Å, 1 Na at 2.44 Å
O ×4 at 0.2161 0.6544 0.6332; neighbours 1 S at 1.49 Å, 1 Sn at 2.08 Å
O ×4 at 0.1540 0.7044 0.0406; neighbours 1 S at 1.44 Å, 1 La at 2.45 Å
O ×4 at 0.2652 0.4295 0.0405; neighbours 1 S at 1.44 Å, 1 La at 2.48 Å
O ×4 at 0.0697 0.4133 0.0257; neighbours 1 Si at 1.59 Å, 1 La at 2.17 Å, 1 Na at 2.28 Å
O ×4 at 0.3867 0.8408 0.9644; neighbours 1 S at 1.50 Å, 1 Sn at 2.12 Å, 1 Na at 2.71 Å
O ×4 at 0.2258 0.0152 0.9718; neighbours 1 Si at 1.63 Å, 1 Sn at 1.91 Å
O ×4 at 0.3920 0.1762 0.9650; neighbours 1 S at 1.49 Å, 1 Sn at 2.16 Å
O ×4 at 0.3344 0.1966 0.3666; neighbours 1 S at 1.44 Å, 1 La at 2.42 Å
O ×4 at 0.4396 0.9263 0.3751; neighbours 1 S at 1.45 Å, 1 La at 2.44 Å
O ×4 at 0.2363 0.9101 0.3606; neighbours 1 Si at 1.59 Å, 1 La at 2.24 Å, 1 Na at 2.26 Å
O ×4 at 0.4378 0.3598 0.4109; neighbours 1 S at 1.49 Å, 1 Sn at 2.14 Å, 1 Na at 2.33 Å
O ×4 at 0.4354 0.6612 0.3908; neighbours 1 S at 1.50 Å, 1 Sn at 2.09 Å
O ×4 at 0.0893 0.9904 0.4112; neighbours 1 Si at 1.64 Å, 1 Sn at 1.94 Å, 1 Na at 2.53 Å
O ×4 at 0.1391 0.0967 0.6073; neighbours 1 S at 1.45 Å, 1 La at 2.48 Å
O ×4 at 0.4870 0.2730 0.5856; neighbours 1 Si at 1.61 Å, 1 La at 2.27 Å, 1 Na at 2.50 Å
O ×4 at 0.3672 0.6492 0.6114; neighbours 1 S at 1.46 Å, 1 Na at 2.40 Å, 1 La at 2.50 Å
O ×4 at 0.1183 0.3541 0.7406; neighbours 1 Si at 1.65 Å, 1 Sn at 1.94 Å, 1 Na at 2.23 Å
O ×4 at 0.1249 0.6508 0.7455; neighbours 1 S at 1.48 Å, 1 Sn at 2.10 Å
O ×4 at 0.2778 0.5095 0.7287; neighbours 1 S at 1.48 Å, 1 Sn at 2.15 Å
O ×4 at 0.2910 0.6379 0.9402; neighbours 1 S at 1.45 Å, 1 La at 2.43 Å
O ×4 at 0.1594 0.2746 0.9282; neighbours 1 Si at 1.63 Å, 1 La at 2.30 Å, 2 Na at 2.46–2.49 Å
O ×4 at 0.0420 0.6850 0.9386; neighbours 1 S at 1.45 Å, 1 La at 2.48 Å
O ×4 at 0.2793 0.8440 0.0714; neighbours 1 S at 1.48 Å, 1 Sn at 2.12 Å
O ×4 at 0.2721 0.1700 0.0698; neighbours 1 S at 1.48 Å, 1 Sn at 2.13 Å
O ×4 at 0.4245 0.0076 0.0701; neighbours 1 Si at 1.65 Å, 1 Sn at 1.93 Å, 1 Na at 2.27 Å
O ×4 at 0.4483 0.0970 0.2548; neighbours 1 Si at 1.61 Å, 1 La at 2.27 Å, 1 Na at 2.38 Å
O ×4 at 0.3125 0.7196 0.2774; neighbours 1 S at 1.47 Å, 1 Na at 2.36 Å, 1 La at 2.51 Å
O ×4 at 0.2116 0.1341 0.2666; neighbours 1 S at 1.45 Å, 1 La at 2.44 Å
Volume 271.9 Å³ per formula unit, formation energy -938 kcal/mol

Na3LaSnSi2SO12
Space group Cc (No. 9), 80 atoms in the conventional cell
Cell: a = 15.582 Å, b = 8.715 Å, c = 9.447 Å, β = 125.08 °
Na ×4 at 0.8326 0.4108 0.3963; neighbours 7 O at 2.21–2.98 Å
Na ×4 at 0.6596 0.9672 0.0839; neighbours 6 O at 2.31–2.48 Å
Na ×4 at 0.7228 0.6959 0.4545; neighbours 6 O at 2.40–2.82 Å
La ×4 at 0.5742 0.7046 0.6349; neighbours 8 O at 2.28–3.34 Å
Si ×4 at 0.6786 0.6338 0.0589; neighbours 4 O at 1.59–1.66 Å
Si ×4 at 0.9919 0.5687 0.7367; neighbours 4 O at 1.61–1.66 Å
Sn ×4 at 0.9170 0.7370 0.3703; neighbours 6 O at 1.96–2.45 Å
S ×4 at 0.8385 0.0576 0.4678; neighbours 4 O at 1.43–1.52 Å
O ×4 at 0.1971 0.1244 0.9105; neighbours 1 Si at 1.59 Å, 2 Na at 2.21–2.82 Å, 1 La at 2.28 Å
O ×4 at 0.0553 0.4550 0.6936; neighbours 1 Si at 1.61 Å, 1 La at 2.31 Å, 2 Na at 2.47–2.98 Å
O ×4 at 0.9023 0.1721 0.6113; neighbours 1 S at 1.51 Å, 1 Sn at 2.45 Å, 1 La at 2.57 Å, 1 Na at 2.67 Å
O ×4 at 0.2815 0.5425 0.0063; neighbours 1 S at 1.43 Å, 2 Na at 2.40–2.48 Å
O ×4 at 0.4203 0.0309 0.2827; neighbours 1 Si at 1.66 Å, 1 Sn at 1.99 Å, 1 Na at 2.41 Å
O ×4 at 0.5665 0.2760 0.4810; neighbours 1 Si at 1.65 Å, 1 Sn at 1.96 Å, 1 Na at 2.43 Å, 1 La at 3.34 Å
O ×4 at 0.7734 0.8587 0.8049; neighbours 1 S at 1.46 Å, 2 Na at 2.36–2.49 Å, 1 La at 2.88 Å
O ×4 at 0.5664 0.8171 0.3965; neighbours 1 Si at 1.61 Å, 1 La at 2.40 Å, 2 Na at 2.41 Å
O ×4 at 0.6848 0.5355 0.6269; neighbours 1 Si at 1.59 Å, 2 Na at 2.29–2.46 Å, 1 La at 2.30 Å
O ×4 at 0.7619 0.7527 0.2169; neighbours 1 Si at 1.66 Å, 1 Sn at 1.98 Å, 2 Na at 2.31–2.69 Å
O ×4 at 0.9041 0.6578 0.5548; neighbours 1 Si at 1.65 Å, 1 Sn at 1.99 Å, 2 Na at 2.43–2.49 Å
O ×4 at 0.9214 0.9727 0.4615; neighbours 1 S at 1.52 Å, 1 Sn at 2.21 Å, 1 La at 2.82 Å
Volume 262.5 Å³ per formula unit, formation energy -1175 kcal/mol